G2IrCu in Fm-3m (No. 225): G = Ti, Zr and Hf (calculated, ±0.05 eV/atom)

compound  a (Å)  volume per formula unit (Å³)  shortest distance from G (Å)  formation energy (eV/atom)
Ti2IrCu   6.161  58.5                          2.67                          -0.478
Zr2IrCu   6.529  69.6                          2.83                          -0.510
Hf2IrCu   6.479  68.0                          2.81                          -0.577

* * *

Relaxed crystal structures

### Mg2IrCu
Space group Cm (No. 8), 8 atoms in the conventional cell
Cell: a = 9.568 Å, b = 3.046 Å, c = 4.424 Å, β = 109.87 °
Mg ×2 at 0.3602 0.5000 0.2041; neighbours 4 Ir at 2.68–2.71 Å, 3 Cu at 2.71–2.77 Å, 6 Mg at 2.95–3.05 Å
Mg ×2 at 0.1407 0.5000 0.5480; neighbours 3 Ir at 2.69–2.78 Å, 4 Cu at 2.69 Å, 6 Mg at 2.95–3.05 Å
Cu ×2 at 0.1116 0.0000 0.0277; neighbours 4 Ir at 2.61–3.35 Å, 7 Mg at 2.69–2.77 Å, 2 Cu at 3.05 Å
Ir ×2 at 0.3872 0.0000 0.7202; neighbours 4 Cu at 2.61–3.35 Å, 7 Mg at 2.68–2.78 Å, 2 Ir at 3.05 Å
Volume 60.6 Å³ per formula unit, formation energy -0.165 eV/atom

### NaSbO3
Space group P-1 (No. 2), 30 atoms in the conventional cell
Cell: a = 7.929 Å, b = 7.960 Å, c = 8.184 Å, α = 109.87 °, β = 109.35 °, γ = 107.96 °
Na ×2 at 0.0212 0.0111 0.6883; neighbours 6 O at 2.38–2.82 Å
Na ×1 at 0.0000 0.5000 0.0000; neighbours 6 O at 2.40–2.59 Å
Na ×2 at 0.3255 0.3368 0.3059; neighbours 7 O at 2.36–3.04 Å
Na ×1 at 0.5000 0.0000 0.0000; neighbours 6 O at 2.41–2.57 Å
Sb ×2 at 0.1613 0.5004 0.6610; neighbours 6 O at 1.95–1.99 Å
Sb ×2 at 0.3394 0.8398 0.5002; neighbours 6 O at 1.96–1.99 Å
Sb ×2 at 0.5046 0.3379 0.8434; neighbours 6 O at 1.95–1.99 Å
O ×2 at 0.0449 0.7220 0.3430; neighbours 2 Sb at 1.96–1.99 Å, 2 Na at 2.41–2.59 Å
O ×2 at 0.2824 0.6663 0.9482; neighbours 2 Sb at 1.95–1.98 Å, 2 Na at 2.48 Å
O ×2 at 0.0072 0.3596 0.3649; neighbours 2 Sb at 1.99 Å, 2 Na at 2.76 Å
O ×2 at 0.3798 0.7047 0.6586; neighbours 2 Sb at 1.96–1.99 Å, 2 Na at 2.40–2.57 Å
O ×2 at 0.2949 0.3324 0.6237; neighbours 2 Sb at 1.95–1.98 Å, 3 Na at 2.66–3.04 Å
O ×2 at 0.3218 0.6208 0.2767; neighbours 2 Sb at 1.95–1.98 Å, 2 Na at 2.36–2.40 Å
O ×2 at 0.3416 0.0455 0.7226; neighbours 2 Sb at 1.95–1.98 Å, 2 Na at 2.38–2.41 Å
O ×2 at 0.6401 0.9855 0.6250; neighbours 2 Sb at 1.99 Å, 2 Na at 2.82–2.88 Å
O ×2 at 0.6412 0.6399 0.0001; neighbours 2 Sb at 1.99 Å, 2 Na at 2.66–2.73 Å
Volume 67.2 Å³ per formula unit, formation energy -1.823 eV/atom

### Ba5V5O14
Space group C2 (No. 5), 48 atoms in the conventional cell
Cell: a = 9.960 Å, b = 5.768 Å, c = 11.838 Å, β = 90.06 °
Ba ×4 at 0.3334 0.9947 0.0773; neighbours 12 O at 2.73–3.30 Å
Ba ×4 at 0.3326 0.9930 0.7326; neighbours 10 O at 2.66–2.94 Å
Ba ×2 at 0.5000 0.4623 0.5000; neighbours 10 O at 2.81–3.33 Å
V ×2 at 0.5000 0.4899 0.0000; neighbours 6 O at 1.90–1.96 Å, 2 V at 2.46 Å
V ×4 at 0.3332 0.9962 0.3699; neighbours 4 O at 1.71–1.84 Å
V ×4 at 0.4990 0.4950 0.7919; neighbours 6 O at 1.98–2.11 Å, 1 V at 2.46 Å
O ×4 at 0.4211 0.2652 0.9026; neighbours 2 V at 1.90–2.02 Å, 4 Ba at 2.70–2.91 Å
O ×4 at 0.1527 0.0004 0.8990; neighbours 2 V at 1.94–1.99 Å, 4 Ba at 2.66–2.93 Å
O ×4 at 0.4252 0.7255 0.8985; neighbours 2 V at 1.96 Å, 4 Ba at 2.66–2.91 Å
O ×4 at 0.4167 0.2421 0.3005; neighbours 2 V at 1.84–2.01 Å, 4 Ba at 2.81–3.11 Å
O ×4 at 0.1659 0.9963 0.3056; neighbours 2 V at 1.83–2.01 Å, 4 Ba at 2.84–3.18 Å
O ×4 at 0.4173 0.7445 0.3175; neighbours 2 V at 1.79–2.11 Å, 4 Ba at 2.83–3.30 Å
O ×4 at 0.6716 0.0709 0.4904; neighbours 1 V at 1.71 Å, 3 Ba at 2.68–3.33 Å
Volume 340.1 Å³ per formula unit, formation energy -2.933 eV/atom

### LiCoNiO4
Space group Imma (No. 74), 28 atoms in the conventional cell
Cell: a = 5.603 Å, b = 5.663 Å, c = 7.845 Å
Li ×4 at 0.7500 0.7500 0.2500; neighbours 6 O at 2.05–2.09 Å
Co ×4 at 0.5000 0.5000 0.5000; neighbours 6 O at 1.87 Å
Ni ×4 at 0.2500 0.2500 0.2500; neighbours 6 O at 1.88 Å
O ×8 at 0.5000 0.4754 0.2618; neighbours 1 Co at 1.87 Å, 2 Ni at 1.90 Å, 2 Li at 2.09 Å
O ×8 at 0.7222 0.7500 0.5106; neighbours 1 Ni at 1.88 Å, 2 Co at 1.89 Å, 1 Li at 2.05 Å
Volume 62.2 Å³ per formula unit, formation energy -1.335 eV/atom

* * *

Crystal structures of Dy5Ir3 (±7 meV/atom)

A) P4/ncc, 182.2 Å³ per formula unit, energy above the lowest 0 meV/atom
   Dy: 5 Ir at 2.87–3.10 Å, 10 Dy at 3.38–4.02 Å
   Dy: 4 Ir at 2.83 Å, 10 Dy at 3.11–4.02 Å
   Ir: 8 Dy at 2.83–3.10 Å
   Ir: 8 Dy at 2.89–2.92 Å, 2 Ir at 3.11 Å
B) P6_3/mcm, 179.9 Å³ per formula unit, energy above the lowest 30 meV/atom
   Dy: 6 Ir at 2.97 Å, 11 Dy at 3.06–4.75 Å
   Dy: 5 Ir at 2.84–3.26 Å, 10 Dy at 3.46–3.72 Å
   Ir: 9 Dy at 2.84–3.26 Å

* * *

Crystal structures of DyIr2Si2 (±3 kJ/mol)

a) P4/nmm, 81.7 Å³ per formula unit, relative energy 18.2 kJ/mol; a = 4.092 Å, c = 9.759 Å; origin choice 2
   Dy (0.750, 0.750, 0.255): 9 Ir at 3.11–3.65 Å, 9 Si at 3.13–3.76 Å, 4 Dy at 4.09 Å
   Si (0.750, 0.250, 0.500): 4 Ir at 2.40 Å, 4 Dy at 3.15 Å
   Si (0.750, 0.750, 0.869): 5 Ir at 2.35–2.41 Å, 5 Dy at 3.13–3.76 Å
   Ir (0.750, 0.250, 0.000): 4 Si at 2.41 Å, 4 Ir at 2.89 Å, 4 Dy at 3.22 Å
   Ir (0.750, 0.750, 0.629): 5 Si at 2.35–2.40 Å, 5 Dy at 3.11–3.65 Å
b) I4/mmm, 80.7 Å³ per formula unit, relative energy 0.0 kJ/mol; a = 4.045 Å, c = 9.865 Å
   Dy (0.000, 0.000, 0.000): 10 Si at 3.10–3.73 Å, 8 Ir at 3.19 Å, 4 Dy at 4.05 Å
   Si (0.500, 0.500, 0.122): 4 Ir at 2.39 Å, 1 Si at 2.40 Å, 5 Dy at 3.10–3.73 Å
   Ir (0.000, 0.500, 0.250): 4 Si at 2.39 Å, 4 Ir at 2.86 Å, 4 Dy at 3.19 Å

* * *

Relaxed crystal structure (±0.05 eV/atom)

### YErIr2
Space group Fm-3m (No. 225), 16 atoms in the conventional cell
Cell: a = 6.763 Å
Y ×4 at 0.5000 0.5000 0.0000; neighbours 8 Ir at 2.93 Å, 6 Er at 3.38 Å
Er ×4 at 0.0000 0.5000 0.0000; neighbours 8 Ir at 2.93 Å, 6 Y at 3.38 Å
Ir ×8 at 0.7500 0.7500 0.7500; neighbours 4 Er at 2.93 Å, 4 Y at 2.93 Å, 6 Ir at 3.38 Å
Volume 77.3 Å³ per formula unit, formation energy -0.806 eV/atom
Same arrangement of atoms: MgIr2Si, ScRu2Ga, VCo2Si, Sc2RhCu

* * *

Relaxed crystal structure (±5 kJ/mol per atom)

### EuIr2In8
Space group Pbam (No. 55), 44 atoms in the conventional cell
Cell: a = 13.757 Å, b = 15.985 Å, c = 4.364 Å
Eu ×4 at 0.3416 0.1808 0.0000; neighbours 13 In at 3.36–3.73 Å, 2 Eu at 4.36 Å
In ×4 at 0.0189 0.3666 0.5000; neighbours 2 Ir at 2.93 Å, 8 In at 3.06–3.23 Å, 2 Eu at 3.36 Å
In ×4 at 0.1673 0.1230 0.5000; neighbours 8 In at 2.86–3.45 Å, 2 Ir at 2.88 Å, 2 Eu at 3.37 Å
In ×4 at 0.2398 0.3222 0.5000; neighbours 2 Ir at 2.80 Å, 8 In at 2.87–3.35 Å, 2 Eu at 3.44 Å
In ×4 at 0.3311 0.0126 0.5000; neighbours 2 Ir at 2.80 Å, 8 In at 2.86–3.34 Å, 2 Eu at 3.47 Å
In ×4 at 0.4480 0.3160 0.5000; neighbours 2 Ir at 2.86 Å, 8 In at 2.87–3.46 Å, 2 Eu at 3.40 Å
In ×4 at 0.0995 0.2472 0.0000; neighbours 2 Ir at 2.59–2.62 Å, 8 In at 3.09–3.18 Å, 2 Eu at 3.50–3.73 Å
In ×4 at 0.3401 0.4559 0.0000; neighbours 3 Ir at 2.69–2.82 Å, 10 In at 3.18–3.46 Å
In ×2 at 0.0000 0.0000 0.5000; neighbours 4 Ir at 2.70 Å, 8 In at 3.03–3.18 Å
In ×2 at 0.0000 0.5000 0.0000; neighbours 2 Ir at 2.62 Å, 8 In at 3.06–3.19 Å, 2 Eu at 3.62 Å
Ir ×4 at 0.0347 0.0952 0.0000; neighbours 9 In at 2.59–2.88 Å, 1 Ir at 3.19 Å
Ir ×4 at 0.1542 0.4040 0.0000; neighbours 9 In at 2.62–2.93 Å
Volume 239.9 Å³ per formula unit, formation energy -410 kJ/mol

* * *

Mixtures of solids and their lowest-energy products at 0 K

IrF3 + 3 CeF3 = Ir + 3 CeF4
Formation energies (kJ/mol): IrF3 -543.9; CeF3 -1710.1; Ir 0.0; CeF4 -1904.7.
ΔE = 1×(0.0) + 3×(-1904.7) − 1×(-543.9) − 3×(-1710.1) ≈ -40 ± 30 kJ/mol

ScN + Sr3N2: no products of lower energy found

3 SnS + 5 Rh = Rh2S3 + 3 RhSn
Formation energies (kJ/mol): SnS -102.4; Rh 0.0; Rh2S3 -280.9; RhSn -105.8.
ΔE = 1×(-280.9) + 3×(-105.8) − 3×(-102.4) − 5×(0.0) ≈ -291 ± 40 kJ/mol

* * *

IrF4 + 2 ReF7 -> IrF6 + 2 ReF6   -0.17 ± 0.15 eV
Sb2Se3 + 2 Lu -> 2 Sb + Lu2Se3   -9.21 ± 0.3 eV
Sm2Se3 + Dy2Se3: no products of lower energy found
3 MnO + 2 Ce -> 3 Mn + Ce2O3   -6.51 ± 0.16 eV
6 V2O5 + Ir -> IrO2 + 4 V3O7   -0.38 ± 0.8 eV
BaCl2 + Tc: no products of lower energy found
3 PdF4 + 4 Rh -> 3 Pd + 4 RhF3   -9.27 ± 0.4 eV
2 US3 + 3 Hf -> 3 HfS + U2S3   -8.72 ± 1 eV